Reaction energies between solids at 0 K (calculated, machine-learned potential)

Rb2Se + MgTe = Rb2Te + MgSe   -0.66 ± 0.15 eV
2 KI + SrO = K2O + SrI2   3.45 ± 0.1 eV
GaCl3 + NdN = GaN + NdCl3   -3.55 ± 0.2 eV

* * *

Polymorphs of Rb4MgH12Se8O24 (±7 meV/atom)

1) C2, 706.7 Å³ per formula unit, energy above the lowest 81 meV/atom
   Rb: 8 to 9 O at 2.82–3.76 Å
   Mg: 2 O at 2.02 Å
   H: 1 O at 1.00–1.02 Å
   Se: 3 O at 1.64–1.76 Å
   O: 0 to 1 H at 1.00–1.02 Å, 1 Se at 1.64–1.76 Å, 1 to 2 Rb at 2.82–3.76 Å, 0 to 1 Mg at 2.02 Å
2) P1, 724.7 Å³ per formula unit, energy above the lowest 0 meV/atom
   Rb: 6 to 9 O at 2.72–3.70 Å
   Mg: 5 O at 1.98–2.15 Å
   H: 1 O at 0.97–1.02 Å
   Se: 2 to 3 O at 1.62–1.79 Å
   O: 0 to 1 Se at 1.62–1.79 Å, 1 to 3 Rb at 2.72–3.70 Å, 0 to 1 Mg at 1.98–2.15 Å, 0 to 2 H at 0.97–1.02 Å
3) P1, 860.0 Å³ per formula unit, energy above the lowest 120 meV/atom
   Rb: 7 O at 2.78–3.72 Å
   Mg: 2 O at 2.05 Å
   H: 1 O at 0.97–1.02 Å
   Se: 3 O at 1.61–1.80 Å
   O: 0 to 1 H at 0.97–1.02 Å, 1 Se at 1.61–1.80 Å, 1 to 2 Rb at 2.78–3.72 Å, 0 to 1 Mg at 2.05 Å